Ti2NiA in F-43m (No. 216): A = Al, Ga and In (calculated, from a machine-learned potential, ±1.2 kcal/mol per atom)

compound	a (Å)	A–Ni distance (Å)	formation energy (kcal/mol)
Ti2NiAl	6.182	2.68	-18
Ti2NiGa	6.155	2.67	-20
Ti2NiIn	6.365	2.76	-10

* * *

Crystal structures of Ni2Ti4O (±7 meV/atom)

1) F-43m, 90.3 Å³ per formula unit, relative energy 183 meV/atom
   Ti: 2 O at 2.10 Å, 4 Ni at 2.63–2.95 Å, 6 Ti at 2.93–2.95 Å
   Ti: 2 O at 2.13 Å, 2 Ti at 2.67 Å, 4 Ni at 2.87 Å
   Ti: 3 Ni at 2.48 Å, 9 Ti at 2.67–2.95 Å
   Ni: 3 Ni at 2.44 Å, 9 Ti at 2.48–2.95 Å
   Ni: 6 Ni at 2.44–2.76 Å, 6 Ti at 2.63–2.87 Å
   O: 6 Ti at 2.10–2.13 Å
2) Fd-3m, 89.8 Å³ per formula unit, relative energy 0 meV/atom
   Ti: 2 O at 2.10 Å, 4 Ni at 2.62–2.94 Å, 6 Ti at 2.93–2.94 Å
   Ti: 6 Ni at 2.46 Å, 12 Ti at 2.94–3.99 Å
   Ni: 9 Ti at 2.46–2.94 Å, 3 Ni at 2.75 Å
   O: 6 Ti at 2.10 Å

* * *

Crystal structures of Li3Ni2Ti2O8 (±10 kJ/mol)

A) P1, 141.0 Å³ per formula unit, relative energy 29.4 kJ/mol; a = 5.780 Å, b = 5.786 Å, c = 8.432 Å, α = 89.9 °, β = 89.2 °, γ = 90.0 °
   Li: 6 O at 2.03–2.24 Å
   Ti: 6 O at 1.89–2.02 Å, 2 Ti at 2.90 Å
   Ni: 6 O at 1.89–2.19 Å
   O: 1 to 2 Ni at 1.89–2.19 Å, 1 to 2 Ti at 1.89–2.02 Å, 2 to 3 Li at 2.03–2.24 Å

B) P-1, 140.8 Å³ per formula unit, relative energy 29.6 kJ/mol; a = 5.778 Å, b = 5.782 Å, c = 5.841 Å, α = 60.4 °, β = 61.0 °, γ = 90.0 °
   Li: 6 O at 2.04–2.23 Å
   Ti: 6 O at 1.94–1.99 Å, 2 Ti at 2.89 Å
   Ni: 6 O at 1.89–2.19 Å
   O: 1 to 2 Ni at 1.89–2.19 Å, 1 to 2 Ti at 1.94–1.99 Å, 2 to 3 Li at 2.04–2.23 Å

C) C2, 139.7 Å³ per formula unit, relative energy 0.0 kJ/mol; a = 10.038 Å, b = 5.838 Å, c = 5.864 Å, β = 125.6 °
   Li: 6 O at 2.03–2.29 Å
   Ti: 6 O at 1.83–2.15 Å
   Ni: 6 O at 1.88–2.11 Å
   O: 1 to 2 Ti at 1.83–2.15 Å, 2 to 3 Li at 2.03–2.29 Å, 1 to 2 Ni at 1.88–2.11 Å

* * *

Crystal structures of Li2NiTiO4 (±1.2 kcal/mol)

A) P2/m, 70.6 Å³ per formula unit, energy above the lowest 0.0 kcal/mol
   Li: 6 O at 2.17 Å
   Li: 6 O at 2.04–2.11 Å
   Ti: 6 O at 1.93–1.99 Å
   Ni: 6 O at 2.05 Å
   O: 1 Ti at 1.93 Å, 2 Ni at 2.05 Å, 3 Li at 2.11–2.17 Å
   O: 2 Ti at 1.99 Å, 3 Li at 2.04–2.17 Å, 1 Ni at 2.07 Å

B) Imma, 70.6 Å³ per formula unit, energy above the lowest 0.0 kcal/mol
   Li: 6 O at 2.03–2.11 Å
   Li: 6 O at 2.16 Å
   Ti: 6 O at 1.93–1.99 Å
   Ni: 6 O at 2.05 Å
   O: 1 Ti at 1.93 Å, 2 Ni at 2.05 Å, 3 Li at 2.11–2.16 Å
   O: 2 Ti at 1.99 Å, 3 Li at 2.03–2.17 Å, 1 Ni at 2.07 Å